# Crystal structure (computed, from a machine-learned potential, ±0.03 eV/atom)

Cu2GeSe4
Space group I-42m (No. 121), 14 atoms in the conventional cell
Cell: a = 5.295 Å, c = 10.721 Å
Cu ×4 at 0.5000 0.0000 0.2500; neighbours 4 Se at 2.37 Å
Ge ×2 at 0.0000 0.0000 0.0000; neighbours 4 Se at 2.37 Å
Se ×8 at 0.2699 0.7301 0.1158; neighbours 2 Cu at 2.37 Å, 1 Ge at 2.37 Å
Volume 150.3 Å³ per formula unit, formation energy -0.196 eV/atom